## Relaxed crystal structures (computed, from a machine-learned potential, ±5 kJ/mol per atom)

Fe4N2Se3
Space group C2/m (No. 12), 18 atoms in the conventional cell
Cell: a = 11.476 Å, b = 3.752 Å, c = 7.946 Å, β = 131.10 °
Fe ×4 at 0.8468 0.0000 0.0583; neighbours 3 N at 1.89 Å, 3 Se at 2.48–2.88 Å, 2 Fe at 2.57 Å
Fe ×4 at 0.9304 0.5000 0.6516; neighbours 1 N at 1.83 Å, 5 Se at 2.48–2.62 Å
Se ×2 at 0.0000 0.0000 0.5000; neighbours 6 Fe at 2.62–2.70 Å
Se ×4 at 0.1679 0.0000 0.2671; neighbours 5 Fe at 2.48–2.88 Å
N ×4 at 0.1337 0.5000 0.9108; neighbours 4 Fe at 1.83–1.89 Å
Volume 128.9 Å³ per formula unit, formation energy -31 kJ/mol

Na6NiO4
Space group Pbcn (No. 60), 44 atoms in the conventional cell
Cell: a = 10.431 Å, b = 5.354 Å, c = 10.431 Å
Na ×8 at 0.7497 0.1564 0.9964; neighbours 4 O at 2.24–2.37 Å
Na ×8 at 0.9991 0.2515 0.0374; neighbours 4 O at 2.33–2.35 Å
Na ×8 at 0.2126 0.2500 0.2534; neighbours 4 O at 2.33–2.35 Å
Ni ×4 at 0.5000 0.7469 0.7500; neighbours 4 O at 2.02–2.06 Å
O ×8 at 0.3758 0.4245 0.3762; neighbours 1 Ni at 2.06 Å, 6 Na at 2.24–2.35 Å
O ×8 at 0.8783 0.4267 0.8698; neighbours 1 Ni at 2.02 Å, 6 Na at 2.24–2.37 Å
Volume 145.6 Å³ per formula unit, formation energy -1438 kJ/mol

Mo3Te4S2
Space group P3m1 (No. 156), 9 atoms in the conventional cell
Cell: a = 3.380 Å, c = 29.929 Å
Te ×1 at 0.6667 0.3333 0.4021; neighbours 3 Mo at 2.69 Å
Te ×1 at 0.0000 0.0000 0.5160; neighbours 3 Mo at 2.69 Å
Te ×1 at 0.0000 0.0000 0.6399; neighbours 3 Mo at 2.69 Å
Te ×1 at 0.6667 0.3333 0.2782; neighbours 3 Mo at 2.69 Å
Mo ×1 at 0.6667 0.3333 0.1228; neighbours 6 S at 2.46 Å
Mo ×1 at 0.6667 0.3333 0.5781; neighbours 6 Te at 2.69 Å, 6 Mo at 3.38 Å
Mo ×1 at 0.0000 0.0000 0.3401; neighbours 6 Te at 2.69 Å, 6 Mo at 3.38 Å
S ×1 at 0.0000 0.0000 0.0729; neighbours 3 Mo at 2.46 Å
S ×1 at 0.0000 0.0000 0.1728; neighbours 3 Mo at 2.46 Å
Volume 296.2 Å³ per formula unit, formation energy -387 kJ/mol
Same arrangement of atoms: W3Te4S2

Ca5W3O14
Space group Pc (No. 7), 44 atoms in the conventional cell
Cell: a = 7.409 Å, b = 10.280 Å, c = 10.429 Å, β = 134.70 °
Ca ×2 at 0.0016 0.2759 0.0299; neighbours 6 O at 2.40–2.57 Å
Ca ×2 at 0.9991 0.5330 0.2572; neighbours 7 O at 2.28–2.54 Å
Ca ×2 at 0.9989 0.0309 0.2416; neighbours 7 O at 2.26–2.55 Å
Ca ×2 at 0.4788 0.5090 0.2594; neighbours 7 O at 2.31–2.65 Å
Ca ×2 at 0.4743 0.0101 0.7196; neighbours 7 O at 2.31–2.74 Å
W ×2 at 0.9707 0.7472 0.9850; neighbours 6 O at 1.83–2.06 Å
W ×2 at 0.4867 0.7490 0.4869; neighbours 6 O at 1.84–2.07 Å
W ×2 at 0.4862 0.2480 0.4982; neighbours 6 O at 1.85–2.07 Å
O ×2 at 0.0350 0.4213 0.4632; neighbours 1 W at 1.85 Å, 2 Ca at 2.28–2.57 Å
O ×2 at 0.0360 0.9109 0.0779; neighbours 1 W at 1.83 Å, 2 Ca at 2.28–2.58 Å
O ×2 at 0.7412 0.3130 0.4889; neighbours 2 W at 1.84–2.07 Å, 2 Ca at 2.54–2.65 Å
O ×2 at 0.7491 0.8093 0.7537; neighbours 2 W at 1.83–2.07 Å, 2 Ca at 2.54–2.74 Å
O ×2 at 0.7193 0.6174 0.5417; neighbours 1 W at 1.93 Å, 3 Ca at 2.28–2.44 Å
O ×2 at 0.7013 0.1148 0.6541; neighbours 1 W at 1.85 Å, 2 Ca at 2.26–2.46 Å
O ×2 at 0.6709 0.3596 0.7040; neighbours 1 W at 1.91 Å, 3 Ca at 2.31–2.57 Å
O ×2 at 0.6831 0.8583 0.4691; neighbours 1 W at 1.95 Å, 3 Ca at 2.31–2.40 Å
O ×2 at 0.3265 0.1444 0.2881; neighbours 1 W at 1.92 Å, 3 Ca at 2.31–2.42 Å
O ×2 at 0.3426 0.6444 0.5442; neighbours 1 W at 1.88 Å, 3 Ca at 2.31–2.56 Å
O ×2 at 0.3092 0.8902 0.4603; neighbours 1 W at 1.84 Å, 2 Ca at 2.28–2.38 Å
O ×2 at 0.2861 0.3857 0.3246; neighbours 1 W at 1.92 Å, 3 Ca at 2.28–2.46 Å
O ×2 at 0.2527 0.6899 0.2509; neighbours 2 W at 1.85–2.06 Å, 2 Ca at 2.46–2.51 Å
O ×2 at 0.2508 0.1940 0.5014; neighbours 2 W at 1.85–2.05 Å, 2 Ca at 2.49–2.55 Å
Volume 282.3 Å³ per formula unit, formation energy -6105 kJ/mol

K2MoS3O
Space group Pnma (No. 62), 28 atoms in the conventional cell
Cell: a = 9.003 Å, b = 7.009 Å, c = 11.123 Å
K ×4 at 0.4502 0.7500 0.3093; neighbours 2 O at 2.82–2.89 Å, 7 S at 3.26–3.67 Å
K ×4 at 0.1564 0.7500 0.6256; neighbours 8 S at 3.15–3.73 Å
Mo ×4 at 0.2393 0.7500 0.9551; neighbours 1 O at 1.74 Å, 3 S at 2.20 Å
S ×4 at 0.0048 0.7500 0.9005; neighbours 1 Mo at 2.20 Å, 5 K at 3.15–3.67 Å
S ×8 at 0.3479 0.0021 0.8773; neighbours 1 Mo at 2.20 Å, 5 K at 3.26–3.73 Å
O ×4 at 0.2552 0.7500 0.1107; neighbours 1 Mo at 1.74 Å, 2 K at 2.82–2.89 Å
Volume 175.5 Å³ per formula unit, formation energy -878 kJ/mol

Y13Pd40Sn31
Space group P6/mmm (No. 191), 168 atoms in the conventional cell
Cell: a = 19.819 Å, c = 9.187 Å
Y ×6 at 0.5756 0.1513 0.5000; neighbours 10 Pd at 3.02–3.40 Å, 7 Sn at 3.03–3.42 Å
Y ×6 at 0.5133 0.7567 0.0000; neighbours 11 Pd at 3.09–3.75 Å, 6 Sn at 3.11–3.22 Å
Y ×12 at 0.7281 0.0000 0.7102; neighbours 9 Pd at 3.04–3.55 Å, 7 Sn at 3.09–3.51 Å, 1 Y at 3.86 Å
Y ×2 at 0.0000 0.0000 0.2834; neighbours 6 Pd at 3.03 Å, 6 Sn at 3.52 Å, 1 Y at 3.98 Å
Sn ×12 at 0.8227 0.6454 0.7685; neighbours 7 Pd at 2.66–3.08 Å, 2 Sn at 3.09 Å, 3 Y at 3.09–3.11 Å
Sn ×12 at 0.6075 0.2150 0.8120; neighbours 6 Pd at 2.67–2.82 Å, 3 Y at 3.07–3.22 Å, 1 Sn at 3.46 Å
Sn ×12 at 0.1265 0.4118 0.5000; neighbours 6 Pd at 2.62–2.82 Å, 3 Y at 3.03–3.28 Å, 3 Sn at 3.09–3.15 Å
Sn ×6 at 0.0000 0.5000 0.7416; neighbours 8 Pd at 2.70–2.83 Å, 2 Sn at 3.26 Å, 2 Y at 3.42 Å
Sn ×6 at 0.0000 0.1621 0.0000; neighbours 6 Pd at 2.72–2.74 Å, 2 Sn at 3.21 Å, 2 Y at 3.44 Å
Sn ×6 at 0.8535 0.0000 0.5000; neighbours 6 Pd at 2.77–2.83 Å, 2 Sn at 2.90 Å, 4 Y at 3.15–3.52 Å
Sn ×2 at 0.3333 0.6667 0.5000; neighbours 6 Pd at 2.86 Å, 3 Y at 3.12 Å
Sn ×6 at 0.0000 0.6129 0.0000; neighbours 8 Pd at 2.61–2.73 Å, 2 Sn at 3.26 Å, 2 Y at 3.51 Å
Pd ×24 at 0.1066 0.6589 0.7796; neighbours 5 Sn at 2.73–2.82 Å, 4 Pd at 2.89–3.20 Å, 3 Y at 3.11–3.40 Å
Pd ×12 at 0.2606 0.7394 0.6522; neighbours 6 Sn at 2.73–3.05 Å, 3 Pd at 2.80–2.89 Å, 3 Y at 3.19–3.25 Å
Pd ×12 at 0.3207 0.2356 0.0000; neighbours 4 Sn at 2.61–2.72 Å, 4 Pd at 2.92–3.09 Å, 3 Y at 3.04–3.21 Å
Pd ×6 at 0.5776 0.0000 0.5000; neighbours 4 Sn at 2.62–2.70 Å, 4 Y at 3.02–3.55 Å, 5 Pd at 3.08–3.20 Å
Pd ×6 at 0.0900 0.5450 0.0000; neighbours 6 Sn at 2.72–2.83 Å, 5 Pd at 2.93–3.09 Å, 2 Y at 3.75 Å
Pd ×12 at 0.8249 0.9125 0.2408; neighbours 5 Sn at 2.74–3.08 Å, 3 Pd at 3.01–3.03 Å, 3 Y at 3.03–3.20 Å
Pd ×6 at 0.1421 0.8579 0.5000; neighbours 6 Sn at 2.70–2.77 Å, 2 Pd at 3.03 Å, 4 Y at 3.32 Å
Pd ×2 at 0.3333 0.6667 0.0000; neighbours 6 Sn at 2.67 Å, 3 Y at 3.09 Å
Volume 1562.6 Å³ per formula unit, formation energy -7082 kJ/mol

K4N2O5
Space group Immm (No. 71), 22 atoms in the conventional cell
Cell: a = 5.040 Å, b = 5.287 Å, c = 15.626 Å
K ×2 at 0.5000 0.0000 0.5000; neighbours 6 O at 2.52–3.00 Å
K ×2 at 0.0000 0.5000 0.5000; neighbours 2 O at 2.64 Å
K ×4 at 0.0000 0.0000 0.6651; neighbours 7 O at 2.58–2.97 Å
N ×4 at 0.0000 0.0000 0.8790; neighbours 2 O at 1.26 Å
O ×2 at 0.0000 0.0000 0.5000; neighbours 6 K at 2.52–2.64 Å
O ×8 at 0.0000 0.2016 0.8364; neighbours 1 N at 1.26 Å, 4 K at 2.88–3.00 Å
Volume 208.2 Å³ per formula unit, formation energy -1103 kJ/mol

ZnMoF6
Space group P-1 (No. 2), 8 atoms in the conventional cell
Cell: a = 5.064 Å, b = 5.120 Å, c = 5.470 Å, α = 90.51 °, β = 117.24 °, γ = 119.24 °
Zn ×1 at 0.0000 0.5000 0.5000; neighbours 6 F at 1.97–2.04 Å
Mo ×1 at 0.0000 0.0000 0.0000; neighbours 6 F at 1.93–1.99 Å
F ×2 at 0.8721 0.6215 0.7502; neighbours 1 Zn at 1.97 Å, 1 Mo at 1.99 Å
F ×2 at 0.5120 0.8768 0.7609; neighbours 1 Mo at 1.93 Å, 1 Zn at 2.04 Å
F ×2 at 0.8838 0.7671 0.2500; neighbours 1 Mo at 1.93 Å, 1 Zn at 2.04 Å
Volume 105.0 Å³ per formula unit, formation energy -1973 kJ/mol